Relaxed crystal structure (calculated, ±5 kJ/mol per atom)

Dy2Sc3Si4
Space group Pnma (No. 62), 36 atoms in the conventional cell
Cell: a = 7.033 Å, b = 13.888 Å, c = 7.346 Å
Dy ×8; neighbours 7 Si at 2.91–3.27 Å, 7 Sc at 3.40–3.87 Å, 4 Dy at 3.68–4.29 Å
Sc ×4; neighbours 6 Si at 2.75–3.00 Å, 4 Sc at 3.20 Å, 4 Dy at 3.40 Å
Sc ×8; neighbours 6 Si at 2.72–2.85 Å, 5 Sc at 3.20–3.68 Å, 5 Dy at 3.49–3.87 Å
Si ×4; neighbours 1 Si at 2.53 Å, 6 Sc at 2.73–3.00 Å, 2 Dy at 3.04 Å
Si ×4; neighbours 1 Si at 2.53 Å, 4 Sc at 2.79–2.85 Å, 4 Dy at 2.95–3.01 Å
Si ×8; neighbours 1 Si at 2.53 Å, 4 Sc at 2.72–2.95 Å, 4 Dy at 2.91–3.27 Å
Volume 179.4 Å³ per formula unit, formation energy -768 kJ/mol

DyScZn2
Space group Fm-3m (No. 225), 16 atoms in the conventional cell
Cell: a = 6.890 Å
Dy ×4 at 0.5000 0.0000 0.0000; neighbours 8 Zn at 2.98 Å, 6 Sc at 3.44 Å
Sc ×4 at 0.0000 0.0000 0.0000; neighbours 8 Zn at 2.98 Å, 6 Dy at 3.44 Å
Zn ×8 at 0.2500 0.7500 0.7500; neighbours 4 Sc at 2.98 Å, 4 Dy at 2.98 Å
Volume 81.8 Å³ per formula unit, formation energy -135 kJ/mol
Same arrangement of atoms: MgZrZn2, LiErIn2, NaEuTl2, Li2HgBi

Mixtures of solids and their lowest-energy products at 0 K

Dy2Se3 + Mo: no products of lower energy found
2 TiCl4 + Co ⟶ CoCl2 + 2 TiCl3   -1.06 ± 0.2 eV

3 Dy2Se3 + 3 P2Se5 → 7 Se + Dy6Se11 + 6 PSe   -87 ± 130 kJ/mol
Lu2Te3 + Os: no products of lower energy found
3 ReSe2 + 10 Ni → Re3Ni + 3 Ni3Se2   -191 ± 70 kJ/mol
7 Ga2O3 + 14 La → 2 LaGa6 + 3 La2O3 + 2 La3GaO6   -4856 ± 80 kJ/mol

Relaxed crystal structure (±0.7 kcal/mol per atom)

BaDy2Se4
Space group Pnma (No. 62), 28 atoms in the conventional cell
Cell: a = 12.642 Å, b = 4.191 Å, c = 15.048 Å
Ba ×4 at 0.7587 0.7500 0.8368; neighbours 8 Se at 3.30–3.48 Å
Dy ×4 at 0.4338 0.7500 0.8906; neighbours 6 Se at 2.82–2.87 Å
Dy ×4 at 0.4199 0.7500 0.3991; neighbours 6 Se at 2.82–2.88 Å
Se ×4 at 0.2067 0.7500 0.3343; neighbours 3 Dy at 2.87 Å, 2 Ba at 3.35 Å
Se ×4 at 0.1266 0.7500 0.0243; neighbours 3 Dy at 2.86–2.88 Å, 2 Ba at 3.30 Å
Se ×4 at 0.5234 0.7500 0.7168; neighbours 3 Dy at 2.82–2.85 Å, 2 Ba at 3.44–3.48 Å
Se ×4 at 0.4156 0.7500 0.0773; neighbours 3 Dy at 2.82–2.87 Å, 2 Ba at 3.30 Å
Volume 199.3 Å³ per formula unit, formation energy -372 kcal/mol

Mixtures of solids and their lowest-energy products at 0 K

Dy2Se3 + TiSe2: no products of lower energy found

PBr5 + PdBr2: no products of lower energy found

Dy2Se3O12 polymorphs (±11 kJ/mol)

A) C2/c, 212.9 Å³ per formula unit, energy above the lowest 19.5 kJ/mol; a = 7.028 Å, b = 11.453 Å, c = 11.143 Å, β = 108.3 °
   Dy: 8 O at 2.27–2.52 Å
   Se: 4 O at 1.62–1.67 Å
   O: 1 Se at 1.62–1.67 Å, 1 to 2 Dy at 2.27–2.52 Å
B) Pbcn, 301.1 Å³ per formula unit, energy above the lowest 0.0 kJ/mol; a = 13.005 Å, b = 9.610 Å, c = 9.638 Å
   Dy: 6 O at 2.22–2.26 Å
   Se: 4 O at 1.62 Å
   O: 1 Se at 1.62 Å, 1 Dy at 2.22–2.26 Å

Median bond lengths in relaxed crystals

bond: Dy(III)–Se, Dy(III)–Se
neighbours: 6, 7
average length, median (Å): 2.84, 2.96
average length, middle 80% (Å): 2.82–2.90, 2.89–2.97
crystals: 16, 5
example: CdDy2Se4, Dy9Al5Se21

Mixtures of solids and their lowest-energy products at 0 K

Dy2Se3 + Np2Se5: no products of lower energy found
NdN + Zn: no products of lower energy found
3 SiSe2 + 4 Tb = 3 Si + 2 Tb2Se3   -16.95 ± 0.5 eV
2 As2Te3 + 4 Dy2Te3 = As + 5 DyTe3 + 3 DyAsTe   -1.23 ± 1.2 eV

Dy2Se3 + Pb: no products of lower energy found
3 AsCl5 + 5 Sc ⟶ 3 As + 5 ScCl3   -3729 ± 40 kJ/mol